Reactions of solids, 0 K (computed, machine-learned potential)

CaBr2 + BaS → CaS + BaBr2   -0.80 ± 0.11 eV
2 GaF3 + Sc2Se3 → Ga2Se3 + 2 ScF3   -4.59 ± 0.4 eV
2 LaCl3 + Nd2Se3 → La2Se3 + 2 NdCl3   0.30 ± 0.4 eV